Crystal structures (computed, machine-learned potential, ±1.2 kcal/mol per atom)

BeCrFe2
Space group Fm-3m (No. 225), 16 atoms in the conventional cell
Cell: a = 5.444 Å
Be ×4 at 0.5000 0.5000 0.0000; neighbours 8 Fe at 2.36 Å, 6 Cr at 2.72 Å
Cr ×4 at 0.5000 0.5000 0.5000; neighbours 8 Fe at 2.36 Å, 6 Be at 2.72 Å
Fe ×8 at 0.2500 0.7500 0.7500; neighbours 4 Be at 2.36 Å, 4 Cr at 2.36 Å, 6 Fe at 2.72 Å
Volume 40.3 Å³ per formula unit, formation energy 0 kcal/mol
Same arrangement of atoms: Li2ZnCd, LiCuAl2, Rh2ZnGa, TiCrTc2

---

Li2AgF5
Space group P1 (No. 1), 8 atoms in the conventional cell
Cell: a = 3.394 Å, b = 5.039 Å, c = 6.145 Å, α = 98.93 °, β = 104.11 °, γ = 100.15 °
Li ×1 at 0.4684 0.7708 0.4028; neighbours 4 F at 1.75–1.96 Å
Li ×1 at 0.9274 0.3954 0.6040; neighbours 4 F at 1.84–1.95 Å
Ag ×1 at 0.8640 0.9518 0.9776; neighbours 6 F at 1.88–2.55 Å
F ×1 at 0.9384 0.8589 0.2750; neighbours 1 Ag at 1.92 Å, 2 Li at 1.94–1.96 Å
F ×1 at 0.1319 0.6655 0.8940; neighbours 2 Ag at 1.91–2.53 Å, 1 Li at 1.95 Å
F ×1 at 0.4049 0.4692 0.5117; neighbours 3 Li at 1.75–1.85 Å
F ×1 at 0.6074 0.2335 0.0699; neighbours 2 Ag at 1.88–2.55 Å
F ×1 at 0.7876 0.0403 0.6797; neighbours 1 Ag at 1.92 Å, 2 Li at 1.93–1.94 Å
Volume 98.1 Å³ per formula unit, formation energy -377 kcal/mol